Relaxed crystal structures (computed, from a machine-learned potential, ±0.03 eV per atom)

Li9Mn7O16
Space group C2/m (No. 12), 64 atoms in the conventional cell
Cell: a = 22.144 Å, b = 2.806 Å, c = 9.609 Å, β = 109.53 °
Li ×4 at 0.4356 0.5000 0.1867; neighbours 6 O at 1.98–2.17 Å
Li ×4 at 0.1739 0.0000 0.4408; neighbours 5 O at 2.01–2.06 Å
Li ×4 at 0.0472 0.5000 0.3176; neighbours 5 O at 2.01–2.12 Å
Li ×4 at 0.1861 0.5000 0.9435; neighbours 6 O at 2.10–2.19 Å
Li ×2 at 0.5000 0.5000 0.5000; neighbours 6 O at 2.04–2.07 Å
Mn ×4 at 0.3857 0.0000 0.3718; neighbours 6 O at 1.78–2.11 Å, 2 Mn at 2.81 Å
Mn ×2 at 0.0000 0.5000 0.0000; neighbours 6 O at 1.93–2.23 Å, 2 Mn at 2.81 Å
Mn ×4 at 0.2565 0.5000 0.2540; neighbours 6 O at 1.92–2.28 Å, 2 Mn at 2.81 Å
Mn ×4 at 0.3728 0.5000 0.8633; neighbours 6 O at 1.92–2.27 Å, 2 Mn at 2.81 Å
O ×4 at 0.3517 0.5000 0.2296; neighbours 3 Mn at 1.93–2.20 Å, 3 Li at 2.03–2.12 Å
O ×4 at 0.4740 0.5000 0.8544; neighbours 3 Mn at 1.93–2.27 Å, 3 Li at 2.10–2.17 Å
O ×4 at 0.0914 0.0000 0.4856; neighbours 2 Mn at 1.91 Å, 4 Li at 2.01–2.12 Å
O ×4 at 0.4606 0.0000 0.3416; neighbours 1 Mn at 1.78 Å, 5 Li at 1.98–2.04 Å
O ×4 at 0.0999 0.5000 0.9936; neighbours 3 Mn at 1.92–2.23 Å, 3 Li at 2.12–2.16 Å
O ×4 at 0.2060 0.5000 0.6061; neighbours 3 Mn at 1.93–2.11 Å, 2 Li at 2.06 Å
O ×4 at 0.2254 0.0000 0.1116; neighbours 3 Mn at 1.92–2.27 Å, 3 Li at 2.10–2.19 Å
O ×4 at 0.3421 0.0000 0.7202; neighbours 3 Mn at 1.92–2.28 Å, 2 Li at 2.03 Å
Volume 281.4 Å³ per formula unit, formation energy -69.68 eV per formula unit

Li4MnO3
Space group C2/c (No. 15), 32 atoms in the conventional cell
Cell: a = 10.487 Å, b = 4.631 Å, c = 6.743 Å, β = 109.32 °
Li ×8 at 0.1491 0.2973 0.5026; neighbours 3 O at 1.82–2.01 Å
Li ×8 at 0.1784 0.2224 0.1228; neighbours 4 O at 1.89–2.19 Å
Mn ×4 at 0.5000 0.2673 0.2500; neighbours 4 O at 2.04–2.09 Å
O ×8 at 0.1793 0.9848 0.3533; neighbours 5 Li at 1.85–2.06 Å, 1 Mn at 2.04 Å
O ×4 at 0.5000 0.0000 0.5000; neighbours 4 Li at 1.82–2.19 Å, 2 Mn at 2.09 Å
Volume 77.3 Å³ per formula unit, formation energy -16.04 eV per formula unit

Li9Mn22O48
Space group Cm (No. 8), 158 atoms in the conventional cell
Cell: a = 9.892 Å, b = 5.699 Å, c = 28.004 Å, β = 90.15 °
Li: neighbours 4 O at 1.86–2.00 Å
Mn: neighbours 6 O at 1.76–2.06 Å, 0 to 2 Mn at 2.78 Å
O: neighbours 2 to 3 Mn at 1.76–2.06 Å, 0 to 1 Li at 1.86–2.00 Å
Volume 789.4 Å³ per formula unit, formation energy -152.14 eV per formula unit

Li7Mn5O12
Space group P1 (No. 1), 24 atoms in the conventional cell
Cell: a = 5.168 Å, b = 5.904 Å, c = 7.636 Å, α = 75.66 °, β = 74.46 °, γ = 69.32 °
Li ×1 at 0.4939 0.1764 0.8383; neighbours 6 O at 2.04–2.15 Å
Li ×1 at 0.5138 0.0101 0.5092; neighbours 5 O at 2.02–2.13 Å
Li ×1 at 0.5081 0.8229 0.1573; neighbours 6 O at 2.04–2.16 Å
Li ×1 at 0.4804 0.6455 0.8329; neighbours 5 O at 1.97–2.13 Å
Li ×1 at 0.5020 0.5019 0.5030; neighbours 6 O at 1.98–2.18 Å
Li ×1 at 0.4862 0.3300 0.1535; neighbours 5 O at 2.01–2.25 Å
Li ×1 at 0.9998 0.5028 0.9983; neighbours 6 O at 1.99–2.20 Å
Mn ×1 at 0.0010 0.0014 0.9999; neighbours 6 O at 1.90–1.95 Å, 2 Mn at 2.79–2.81 Å
Mn ×1 at 0.9972 0.1670 0.3294; neighbours 6 O at 1.89–2.22 Å
Mn ×1 at 0.0015 0.8296 0.6718; neighbours 6 O at 1.86–2.24 Å
Mn ×1 at 0.9972 0.6606 0.3302; neighbours 6 O at 1.88–1.99 Å, 1 Mn at 2.81 Å
Mn ×1 at 0.0054 0.3401 0.6726; neighbours 6 O at 1.92–2.26 Å, 1 Mn at 2.79 Å
O ×1 at 0.7679 0.3197 0.9133; neighbours 2 Mn at 1.91 Å, 4 Li at 2.01–2.17 Å
O ×1 at 0.7729 0.1513 0.5739; neighbours 3 Mn at 1.92–2.26 Å, 3 Li at 2.02–2.15 Å
O ×1 at 0.7625 0.9798 0.2396; neighbours 3 Mn at 1.92–2.22 Å, 3 Li at 2.12–2.14 Å
O ×1 at 0.7911 0.8573 0.9157; neighbours 2 Mn at 1.90 Å, 3 Li at 2.01–2.04 Å
O ×1 at 0.7656 0.6540 0.5745; neighbours 3 Mn at 1.93–2.21 Å, 3 Li at 2.06–2.12 Å
O ×1 at 0.7884 0.5044 0.2626; neighbours 2 Mn at 1.88–1.91 Å, 3 Li at 2.02–2.06 Å
O ×1 at 0.2393 0.0181 0.7618; neighbours 3 Mn at 1.91–2.24 Å, 3 Li at 2.07–2.13 Å
O ×1 at 0.2044 0.8277 0.4136; neighbours 3 Mn at 1.95–1.99 Å, 2 Li at 2.09–2.16 Å
O ×1 at 0.2321 0.6814 0.0944; neighbours 2 Mn at 1.89–1.93 Å, 4 Li at 2.04–2.20 Å
O ×1 at 0.2402 0.5194 0.7460; neighbours 2 Mn at 1.86–2.12 Å, 4 Li at 1.97–2.06 Å
O ×1 at 0.2360 0.3485 0.4207; neighbours 3 Mn at 1.90–2.22 Å, 3 Li at 2.08–2.18 Å
O ×1 at 0.2132 0.1499 0.0877; neighbours 2 Mn at 1.89–1.95 Å, 4 Li at 2.02–2.25 Å
Volume 207.0 Å³ per formula unit, formation energy -52.24 eV per formula unit

Li9Mn7O16
Space group P1 (No. 1), 32 atoms in the conventional cell
Cell: a = 5.202 Å, b = 5.629 Å, c = 9.983 Å, α = 73.90 °, β = 84.09 °, γ = 89.93 °
Li ×1 at 0.5214 0.2678 0.9902; neighbours 5 O at 1.98–2.14 Å
Li ×1 at 0.2596 0.3863 0.2354; neighbours 6 O at 2.05–2.20 Å
Li ×1 at 0.0075 0.4988 0.5008; neighbours 6 O at 2.06–2.19 Å
Li ×1 at 0.7357 0.6170 0.7665; neighbours 6 O at 2.04–2.30 Å
Li ×1 at 0.4867 0.7438 0.0007; neighbours 6 O at 2.05–2.17 Å
Li ×1 at 0.2446 0.8740 0.2484; neighbours 6 O at 1.97–2.37 Å
Li ×1 at 0.9835 0.9929 0.5099; neighbours 5 O at 2.03–2.11 Å
Li ×1 at 0.7591 0.1269 0.7495; neighbours 5 O at 1.97–2.13 Å
Li ×1 at 0.9938 0.5030 0.9998; neighbours 6 O at 2.00–2.20 Å
Mn ×1 at 0.9884 0.9975 0.9990; neighbours 6 O at 1.84–1.97 Å
Mn ×1 at 0.2309 0.8691 0.7566; neighbours 6 O at 1.90–2.31 Å, 1 Mn at 2.77 Å
Mn ×1 at 0.7707 0.1286 0.2445; neighbours 6 O at 1.86–2.02 Å, 1 Mn at 2.78 Å
Mn ×1 at 0.5033 0.2501 0.4990; neighbours 6 O at 1.91–2.27 Å, 1 Mn at 2.80 Å
Mn ×1 at 0.2270 0.3765 0.7565; neighbours 6 O at 1.90–2.33 Å, 1 Mn at 2.77 Å
Mn ×1 at 0.7729 0.6221 0.2436; neighbours 6 O at 1.90–2.29 Å, 1 Mn at 2.78 Å
Mn ×1 at 0.5087 0.7471 0.4996; neighbours 6 O at 1.91–2.23 Å, 1 Mn at 2.80 Å
O ×1 at 0.8691 0.2937 0.8848; neighbours 2 Mn at 1.89–2.12 Å, 4 Li at 1.97–2.04 Å
O ×1 at 0.6337 0.4241 0.1405; neighbours 2 Mn at 1.88–1.90 Å, 4 Li at 2.06–2.19 Å
O ×1 at 0.3903 0.5570 0.3851; neighbours 3 Mn at 1.91–2.29 Å, 3 Li at 2.12–2.17 Å
O ×1 at 0.1305 0.6849 0.6341; neighbours 3 Mn at 1.92–2.23 Å, 3 Li at 2.03–2.30 Å
O ×1 at 0.8671 0.8241 0.8853; neighbours 2 Mn at 1.84–2.15 Å, 4 Li at 1.98–2.17 Å
O ×1 at 0.6634 0.9395 0.1250; neighbours 3 Mn at 1.93–1.97 Å, 3 Li at 2.14–2.37 Å
O ×1 at 0.4313 0.0604 0.3690; neighbours 3 Mn at 1.95–2.02 Å, 2 Li at 2.11–2.20 Å
O ×1 at 0.1335 0.1804 0.6350; neighbours 3 Mn at 1.94–2.21 Å, 3 Li at 2.05–2.13 Å
O ×1 at 0.0833 0.1757 0.1313; neighbours 2 Mn at 1.86–1.97 Å, 3 Li at 2.01–2.05 Å
O ×1 at 0.8841 0.3127 0.3603; neighbours 3 Mn at 1.89–2.27 Å, 3 Li at 2.10–2.18 Å
O ×1 at 0.6186 0.4396 0.6142; neighbours 3 Mn at 1.91–2.33 Å, 3 Li at 2.08–2.19 Å
O ×1 at 0.3623 0.5687 0.8633; neighbours 2 Mn at 1.90 Å, 4 Li at 2.04–2.20 Å
O ×1 at 0.1238 0.7107 0.1144; neighbours 2 Mn at 1.89–2.10 Å, 4 Li at 1.97–2.08 Å
O ×1 at 0.8784 0.8187 0.3612; neighbours 3 Mn at 1.93–2.22 Å, 3 Li at 2.09–2.11 Å
O ×1 at 0.6178 0.9448 0.6136; neighbours 3 Mn at 1.91–2.31 Å, 3 Li at 2.05–2.18 Å
O ×1 at 0.3190 0.0634 0.8826; neighbours 3 Mn at 1.95–1.97 Å, 2 Li at 2.10–2.12 Å
Volume 279.3 Å³ per formula unit, formation energy -69.54 eV per formula unit

Li5MnO4
Space group Pbca (No. 61), 80 atoms in the conventional cell
Cell: a = 8.675 Å, b = 9.275 Å, c = 9.282 Å
Li ×8 at 0.8866 0.3962 0.8625; neighbours 4 O at 1.95–2.07 Å
Li ×8 at 0.8899 0.8806 0.1619; neighbours 4 O at 1.90–2.08 Å
Li ×8 at 0.8717 0.1421 0.6217; neighbours 4 O at 1.92–2.03 Å
Li ×8 at 0.8424 0.1325 0.8886; neighbours 4 O at 1.89–2.05 Å
Li ×8 at 0.8355 0.8830 0.6086; neighbours 4 O at 1.90–2.00 Å
Mn ×8 at 0.9056 0.8599 0.8815; neighbours 4 O at 1.85–1.93 Å
O ×8 at 0.9958 0.7599 0.5185; neighbours 1 Mn at 1.86 Å, 5 Li at 1.96–2.08 Å
O ×8 at 0.9581 0.0008 0.7486; neighbours 1 Mn at 1.85 Å, 5 Li at 1.91–2.05 Å
O ×8 at 0.7748 0.9735 0.0049; neighbours 5 Li at 1.90–2.06 Å, 1 Mn at 1.93 Å
O ×8 at 0.7637 0.7553 0.7605; neighbours 5 Li at 1.89–2.07 Å, 1 Mn at 1.93 Å
Volume 93.3 Å³ per formula unit, formation energy -20.63 eV per formula unit

Li5Mn3O8
Space group P-1 (No. 2), 16 atoms in the conventional cell
Cell: a = 2.793 Å, b = 3.039 Å, c = 18.878 Å, α = 87.84 °, β = 87.48 °, γ = 63.25 °
Li ×2 at 0.2224 0.2962 0.3897; neighbours 5 O at 1.98–2.16 Å
Li ×2 at 0.2495 0.5745 0.8713; neighbours 6 O at 2.06–2.34 Å
Li ×1 at 0.5000 0.5000 0.5000; neighbours 6 O at 1.92–2.23 Å
Mn ×2 at 0.0139 0.8258 0.2546; neighbours 6 O at 1.90–2.31 Å, 2 Mn at 2.79 Å
Mn ×1 at 0.5000 0.0000 0.0000; neighbours 6 O at 1.91–2.28 Å, 2 Mn at 2.79 Å
O ×2 at 0.6429 0.5322 0.3099; neighbours 3 Mn at 1.90–2.20 Å, 2 Li at 2.12–2.16 Å
O ×2 at 0.1042 0.0855 0.5561; neighbours 6 Li at 1.92–2.23 Å
O ×2 at 0.6002 0.9080 0.8051; neighbours 3 Mn at 1.92–2.31 Å, 3 Li at 2.06–2.22 Å
O ×2 at 0.1179 0.7268 0.0582; neighbours 3 Mn at 1.91–2.28 Å, 3 Li at 2.07–2.34 Å
Volume 143.0 Å³ per formula unit, formation energy -30.83 eV per formula unit

LiMn16O32
Space group Pm (No. 6), 49 atoms in the conventional cell
Cell: a = 9.460 Å, b = 5.710 Å, c = 9.915 Å, β = 91.34 °
Li ×1 at 0.4921 0.5000 0.5669; neighbours 2 O at 1.99 Å
Mn ×2 at 0.1707 0.2488 0.6496; neighbours 6 O at 1.87–1.94 Å
Mn ×2 at 0.3440 0.2496 0.1668; neighbours 6 O at 1.87–1.92 Å
Mn ×2 at 0.6554 0.7510 0.8392; neighbours 6 O at 1.87–1.94 Å
Mn ×2 at 0.8286 0.7503 0.3549; neighbours 6 O at 1.87–1.92 Å
Mn ×1 at 0.6709 0.0000 0.1507; neighbours 6 O at 1.88–1.91 Å
Mn ×1 at 0.6704 0.5000 0.1501; neighbours 6 O at 1.88–1.92 Å
Mn ×1 at 0.8436 0.0000 0.6668; neighbours 6 O at 1.88–1.91 Å
Mn ×1 at 0.8454 0.5000 0.6660; neighbours 6 O at 1.88–1.95 Å
Mn ×1 at 0.1554 0.0000 0.3377; neighbours 6 O at 1.88–1.91 Å
Mn ×1 at 0.1547 0.5000 0.3376; neighbours 6 O at 1.88–1.91 Å
Mn ×1 at 0.3280 0.0000 0.8549; neighbours 6 O at 1.88–1.91 Å
Mn ×1 at 0.3284 0.5000 0.8565; neighbours 6 O at 1.88–1.94 Å
O ×1 at 0.9571 0.0000 0.3536; neighbours 3 Mn at 1.87 Å
O ×1 at 0.9569 0.5000 0.3536; neighbours 3 Mn at 1.87 Å
O ×1 at 0.6788 0.0000 0.9601; neighbours 3 Mn at 1.87–1.89 Å
O ×1 at 0.6780 0.5000 0.9601; neighbours 3 Mn at 1.88 Å
O ×1 at 0.3213 0.0000 0.0454; neighbours 3 Mn at 1.87–1.89 Å
O ×1 at 0.3213 0.5000 0.0455; neighbours 3 Mn at 1.88 Å
O ×1 at 0.0424 0.0000 0.6505; neighbours 3 Mn at 1.87–1.89 Å
O ×1 at 0.0426 0.5000 0.6506; neighbours 3 Mn at 1.88 Å
O ×2 at 0.4572 0.7502 0.8530; neighbours 3 Mn at 1.88 Å
O ×2 at 0.1798 0.7499 0.4594; neighbours 3 Mn at 1.88 Å
O ×2 at 0.8193 0.2501 0.5444; neighbours 3 Mn at 1.88 Å
O ×2 at 0.5420 0.2499 0.1519; neighbours 3 Mn at 1.88 Å
O ×2 at 0.8029 0.2504 0.1641; neighbours 3 Mn at 1.90 Å
O ×2 at 0.8497 0.7495 0.7930; neighbours 3 Mn at 1.90 Å
O ×2 at 0.1961 0.7495 0.8407; neighbours 3 Mn at 1.90 Å
O ×2 at 0.1494 0.2502 0.2110; neighbours 3 Mn at 1.90 Å
O ×1 at 0.3048 0.0000 0.6628; neighbours 3 Mn at 1.91 Å
O ×1 at 0.3088 0.5000 0.6609; neighbours 3 Mn at 1.94 Å, 1 Li at 1.99 Å
O ×1 at 0.3507 0.0000 0.2942; neighbours 3 Mn at 1.90 Å
O ×1 at 0.3513 0.5000 0.2958; neighbours 3 Mn at 1.91 Å
O ×1 at 0.6954 0.0000 0.3420; neighbours 3 Mn at 1.91 Å
O ×1 at 0.6940 0.5000 0.3433; neighbours 3 Mn at 1.92 Å
O ×1 at 0.6480 0.0000 0.7109; neighbours 3 Mn at 1.91 Å
O ×1 at 0.6453 0.5000 0.7075; neighbours 3 Mn at 1.94 Å, 1 Li at 1.99 Å
Volume 535.4 Å³ per formula unit, formation energy -90.34 eV per formula unit